# Relaxed crystal structures (computed, machine-learned potential, ±0.007 eV per atom)

### Ga
Space group I-43d (No. 220), 12 atoms in the conventional cell
Cell: a = 6.005 Å
Ga ×12 at 0.1250 0.0000 0.7500
Volume 18.0 Å³ per formula unit, formation energy 0.03 eV per formula unit

### Ga
Space group R-3m (No. 166), 66 atoms in the conventional cell
Cell: a = 9.078 Å, c = 16.894 Å
Ga ×18 at 0.5357 0.7678 0.0900
Ga ×18 at 0.7997 0.8999 0.1796
Ga ×18 at 0.6786 0.8393 0.9371
Ga ×9 at 0.0000 0.5000 0.0000
Ga ×3 at 0.0000 0.0000 0.0000
Volume 18.3 Å³ per formula unit, formation energy 0.02 eV per formula unit

### Ga
Space group Cmcm (No. 63), 8 atoms in the conventional cell
Cell: a = 7.690 Å, b = 4.581 Å, c = 4.535 Å
Ga ×8 at 0.6607 0.6787 0.2500
Volume 20.0 Å³ per formula unit, formation energy 0.02 eV per formula unit